Relaxed crystal structures (computed, ±1.2 kcal/mol per atom)

### Nb5Ga3
Space group C2/m (No. 12), 32 atoms in the conventional cell
Cell: a = 7.668 Å, b = 13.333 Å, c = 5.308 Å, β = 92.28 °
Nb ×4 at 0.0000 0.3443 0.5000
Nb ×4 at 0.5000 0.1732 0.0000
Nb ×8 at 0.8829 0.1179 0.7776
Nb ×4 at 0.2342 0.0000 0.7007
Ga ×8 at 0.6981 0.2997 0.7280
Ga ×4 at 0.1035 0.5000 0.7948
Volume 135.6 Å³ per formula unit, formation energy -62 kcal/mol

### Nb4Ga5
Space group P4_2/mnm (No. 136), 144 atoms in the conventional cell
Cell: a = 11.812 Å, c = 17.022 Å
Nb ×8 at 0.7523 0.7523 0.3999
Nb ×8 at 0.8556 0.3466 0.5000
Nb ×16 at 0.9871 0.2985 0.3512
Nb ×4 at 0.0000 0.5000 0.2500
Nb ×16 at 0.7933 0.4943 0.3540
Nb ×8 at 0.3914 0.3914 0.2405
Nb ×4 at 0.6171 0.3829 0.5000
Ga ×8 at 0.9342 0.7477 0.5000
Ga ×8 at 0.7391 0.2609 0.3738
Ga ×16 at 0.6665 0.1700 0.2393
Ga ×8 at 0.5921 0.4079 0.3175
Ga ×8 at 0.7817 0.5696 0.5000
Ga ×8 at 0.0000 0.5000 0.4228
Ga ×8 at 0.8840 0.1160 0.4258
Ga ×8 at 0.5895 0.5895 0.4104
Ga ×8 at 0.5975 0.4025 0.1579
Volume 148.4 Å³ per formula unit, formation energy -88 kcal/mol

---

Relaxed crystal structures (±5 kJ/mol per atom)

### Nd2GaNbO7
Space group Imma (No. 74), 44 atoms in the conventional cell
Cell: a = 7.223 Å, b = 7.387 Å, c = 10.350 Å
Nd ×4 at 0.7500 0.2500 0.7500
Nd ×4 at 0.0000 0.5000 0.5000
Nb ×4 at 0.5000 0.0000 0.5000
Ga ×4 at 0.7500 0.2500 0.2500
O ×4 at 0.5000 0.2500 0.5764
O ×4 at 0.0000 0.7500 0.6696
O ×16 at 0.2998 0.4553 0.3753
O ×4 at 0.0000 0.2500 0.6256
Volume 138.1 Å³ per formula unit, formation energy -3403 kJ/mol

### NbNi2Ga
Space group Fm-3m (No. 225), 16 atoms in the conventional cell
Cell: a = 5.943 Å
Nb ×4 at 0.5000 0.0000 0.0000
Ga ×4 at 0.0000 0.5000 0.5000
Ni ×8 at 0.2500 0.7500 0.2500
Volume 52.5 Å³ per formula unit, formation energy -156 kJ/mol

### GaNbO4
Space group C2/m (No. 12), 24 atoms in the conventional cell
Cell: a = 12.452 Å, b = 3.782 Å, c = 6.589 Å, β = 107.90 °
Nb ×4 at 0.3966 0.5000 0.7696
Ga ×4 at 0.3020 0.5000 0.1839
O ×4 at 0.1382 0.0000 0.5145
O ×4 at 0.0547 0.0000 0.8654
O ×4 at 0.2408 0.5000 0.8538
O ×4 at 0.1377 0.5000 0.1998
Volume 73.8 Å³ per formula unit, formation energy -1509 kJ/mol

### Ga3NbP2S4O24
Space group P1 (No. 1), 102 atoms in the conventional cell
Cell: a = 8.293 Å, b = 8.304 Å, c = 21.419 Å, α = 90.03 °, β = 90.05 °, γ = 119.80 °
Nb: neighbours 6 O at 1.84–2.05 Å
Ga: neighbours 6 O at 1.85–2.06 Å
P: neighbours 4 O at 1.48–1.62 Å
S: neighbours 4 O at 1.45–1.52 Å
O: neighbours 0 to 1 S at 1.45–1.52 Å, 0 to 1 Ga at 1.85–2.06 Å, 0 to 1 P at 1.48–1.62 Å, 0 to 1 Nb at 1.84–2.05 Å
Volume 426.6 Å³ per formula unit, formation energy -6627 kJ/mol

### GaNbP2SO12
Space group P1 (No. 1), 34 atoms in the conventional cell
Cell: a = 8.371 Å, b = 8.393 Å, c = 8.775 Å, α = 61.63 °, β = 61.57 °, γ = 60.09 °
Nb ×1 at 0.3502 0.3658 0.9185
Nb ×1 at 0.8664 0.8581 0.4295
Ga ×1 at 0.6384 0.6483 0.0704
Ga ×1 at 0.1473 0.1505 0.5589
P ×1 at 0.0244 0.7652 0.7523
P ×1 at 0.4584 0.0248 0.7543
P ×1 at 0.2652 0.5224 0.2587
P ×1 at 0.9535 0.2694 0.2547
S ×1 at 0.7551 0.4620 0.7493
S ×1 at 0.5316 0.9572 0.2508
O ×1 at 0.8707 0.7103 0.9232
O ×1 at 0.6989 0.4956 0.9175
O ×1 at 0.4895 0.8735 0.9287
O ×1 at 0.2684 0.3392 0.4158
O ×1 at 0.3484 0.9828 0.3969
O ×1 at 0.9839 0.2735 0.4069
O ×1 at 0.1269 0.2965 0.0762
O ×1 at 0.3055 0.4869 0.0825
O ×1 at 0.5115 0.1098 0.0772
O ×1 at 0.7402 0.6430 0.5943
O ×1 at 0.6521 0.9998 0.5937
O ×1 at 0.0136 0.7415 0.5912
O ×1 at 0.7667 0.4093 0.2206
O ×1 at 0.4036 0.6033 0.2299
O ×1 at 0.6072 0.7673 0.2350
O ×1 at 0.9484 0.3186 0.7167
O ×1 at 0.3031 0.0267 0.7135
O ×1 at 0.0239 0.9612 0.7036
O ×1 at 0.2258 0.6067 0.7713
O ×1 at 0.6145 0.3912 0.7658
O ×1 at 0.4076 0.2236 0.7704
O ×1 at 0.0564 0.6822 0.2918
O ×1 at 0.6786 0.9719 0.2891
O ×1 at 0.9644 0.0616 0.2909
Volume 223.2 Å³ per formula unit, formation energy -3785 kJ/mol

### Ga3NbSiS5O24
Space group P1 (No. 1), 102 atoms in the conventional cell
Cell: a = 8.289 Å, b = 8.308 Å, c = 21.527 Å, α = 89.31 °, β = 89.80 °, γ = 60.29 °
Nb: neighbours 6 O at 1.76–2.12 Å
Ga: neighbours 6 O at 1.79–2.17 Å
Si: neighbours 4 O at 1.55–1.75 Å
S: neighbours 4 O at 1.44–1.53 Å
O: neighbours 0 to 1 Si at 1.55–1.75 Å, 0 to 1 Ga at 1.79–2.17 Å, 0 to 1 S at 1.44–1.53 Å, 0 to 1 Nb at 1.76–2.12 Å
Volume 429.1 Å³ per formula unit, formation energy -6305 kJ/mol